Relaxed crystal structures (calculated, ±0.05 eV per atom)

YCu
Space group Pnma (No. 62), 8 atoms in the conventional cell
Cell: a = 7.105 Å, b = 4.485 Å, c = 5.379 Å
Y ×4 at 0.6815 0.7500 0.8624; neighbours 7 Cu at 2.84–3.03 Å, 10 Y at 3.63–4.48 Å
Cu ×4 at 0.5325 0.7500 0.3716; neighbours 2 Cu at 2.67 Å, 7 Y at 2.84–3.03 Å
Volume 42.8 Å³ per formula unit, formation energy -0.46 eV per formula unit

---

NaCaSmWO6
Space group F-43m (No. 216), 40 atoms in the conventional cell
Cell: a = 8.283 Å
Na ×4 at 0.2500 0.7500 0.7500; neighbours 12 O at 2.93 Å
Ca ×4 at 0.2500 0.7500 0.2500; neighbours 12 O at 2.93 Å
Sm ×4 at 0.5000 0.5000 0.0000; neighbours 6 O at 2.24 Å
W ×4 at 0.0000 0.0000 0.5000; neighbours 6 O at 1.91 Å
O ×24 at 0.2301 0.0000 0.5000; neighbours 1 W at 1.91 Å, 1 Sm at 2.24 Å, 2 Ca at 2.93 Å, 2 Na at 2.93 Å
Volume 142.0 Å³ per formula unit, formation energy -27.36 eV per formula unit
Same arrangement of atoms: KLaTiSnO6, SrZnLaNbO6, KNiLaCeO6, NaCeZrNbO6